## Relaxed crystal structures (calculated, ±1.2 kcal/mol per atom)

KPdO3
Space group R3m (No. 160), 15 atoms in the conventional cell
Cell: a = 5.551 Å, c = 7.026 Å
K ×3 at 0.3333 0.6667 0.6673; neighbours 12 O at 2.69–2.98 Å
Pd ×3 at 0.3333 0.6667 0.2011; neighbours 6 O at 1.93–2.10 Å
O ×9 at 0.0274 0.5137 0.9882; neighbours 2 Pd at 1.93–2.10 Å, 4 K at 2.69–2.98 Å
Volume 62.5 Å³ per formula unit, formation energy -52 kcal/mol
Same arrangement of atoms: KNbO3, BaTiO3, RbTaO3, NaCrO3

Li9Mn7O16
Space group C2/m (No. 12), 64 atoms in the conventional cell
Cell: a = 19.117 Å, b = 5.621 Å, c = 5.228 Å, β = 96.37 °
Li ×8 at 0.1252 0.7458 0.7565; neighbours 6 O at 2.07–2.47 Å
Li ×4 at 0.1186 0.5000 0.2537; neighbours 6 O at 2.02–2.18 Å
Li ×4 at 0.3787 0.5000 0.7606; neighbours 6 O at 2.00–2.21 Å
Li ×2 at 0.0000 0.5000 0.5000; neighbours 6 O at 2.00–2.24 Å
Mn ×2 at 0.5000 0.5000 0.5000; neighbours 6 O at 1.93–2.21 Å
Mn ×4 at 0.5000 0.7519 0.0000; neighbours 6 O at 1.90–1.94 Å, 1 Mn at 2.79 Å
Mn ×4 at 0.2501 0.0000 0.9992; neighbours 6 O at 1.92–2.25 Å, 2 Mn at 2.81 Å
Mn ×4 at 0.2500 0.7500 0.5000; neighbours 6 O at 1.92–2.22 Å, 2 Mn at 2.81 Å
O ×8 at 0.0518 0.7596 0.3375; neighbours 2 Mn at 1.93 Å, 4 Li at 2.00–2.47 Å
O ×8 at 0.3083 0.7496 0.8925; neighbours 3 Mn at 1.92–2.22 Å, 3 Li at 2.11–2.18 Å
O ×4 at 0.0580 0.5000 0.8969; neighbours 2 Mn at 1.90 Å, 4 Li at 2.07–2.24 Å
O ×4 at 0.3091 0.5000 0.3934; neighbours 3 Mn at 1.92–2.23 Å, 3 Li at 2.11–2.21 Å
O ×4 at 0.0586 0.0000 0.8883; neighbours 3 Mn at 1.94–2.21 Å, 3 Li at 2.08 Å
O ×4 at 0.3097 0.0000 0.3941; neighbours 3 Mn at 1.93–2.25 Å, 3 Li at 2.07–2.17 Å
Volume 279.1 Å³ per formula unit, formation energy -1611 kcal/mol

MnH10C2N4O7
Space group P-1 (No. 2), 96 atoms in the conventional cell
Cell: a = 7.324 Å, b = 7.420 Å, c = 19.599 Å, α = 86.40 °, β = 79.47 °, γ = 60.61 °
Mn ×2 at 0.0005 0.3543 0.1051; neighbours 4 O at 2.12–2.22 Å, 2 N at 2.24–2.28 Å
Mn ×2 at 0.1462 0.3487 0.3928; neighbours 4 O at 2.13–2.20 Å, 2 N at 2.25–2.31 Å
H ×2 at 0.1830 0.0224 0.2816; neighbours 1 O at 0.97 Å
H ×2 at 0.3080 0.0157 0.2067; neighbours 1 O at 0.98 Å
H ×2 at 0.8376 0.7726 0.1334; neighbours 1 O at 0.98 Å
H ×2 at 0.8768 0.7549 0.3717; neighbours 1 O at 0.97 Å
H ×2 at 0.7428 0.4256 0.2366; neighbours 1 O at 0.98 Å
H ×2 at 0.3146 0.4206 0.2593; neighbours 1 O at 0.98 Å
H ×2 at 0.5127 0.6027 0.3424; neighbours 1 O at 0.98 Å
H ×2 at 0.3824 0.5825 0.1534; neighbours 1 O at 0.98 Å
H ×2 at 0.8070 0.2012 0.2117; neighbours 1 O at 0.97 Å
H ×2 at 0.4832 0.1987 0.2785; neighbours 1 O at 0.97 Å
H ×2 at 0.6030 0.0415 0.5527; neighbours 1 O at 0.98 Å
H ×2 at 0.8543 0.0484 0.9469; neighbours 1 O at 0.98 Å
H ×2 at 0.0491 0.6472 0.1661; neighbours 1 O at 0.99 Å
H ×2 at 0.7953 0.6336 0.3331; neighbours 1 O at 0.99 Å
H ×2 at 0.7942 0.8759 0.2356; neighbours 1 O at 0.97 Å
H ×2 at 0.8031 0.9861 0.2993; neighbours 1 O at 0.97 Å
H ×2 at 0.8940 0.0558 0.0724; neighbours 1 O at 0.97 Å
H ×2 at 0.5441 0.0616 0.4253; neighbours 1 O at 0.97 Å
H ×2 at 0.5036 0.7408 0.2795; neighbours 1 O at 0.98 Å
H ×2 at 0.2544 0.7353 0.2147; neighbours 1 O at 0.98 Å
C ×2 at 0.4400 0.2511 0.0274; neighbours 2 N at 1.33 Å, 1 C at 1.49 Å
C ×2 at 0.8129 0.2432 0.4712; neighbours 2 N at 1.33 Å, 1 C at 1.49 Å
C ×2 at 0.8837 0.1303 0.4030; neighbours 2 O at 1.25 Å, 1 C at 1.49 Å
C ×2 at 0.4831 0.1309 0.0920; neighbours 2 O at 1.24–1.27 Å, 1 C at 1.49 Å
N ×2 at 0.2413 0.3727 0.0168; neighbours 1 N at 1.33 Å, 1 C at 1.33 Å, 1 Mn at 2.28 Å
N ×2 at 0.8920 0.3625 0.4844; neighbours 1 N at 1.33 Å, 1 C at 1.33 Å, 1 Mn at 2.31 Å
N ×2 at 0.6715 0.2443 0.5249; neighbours 1 N at 1.33 Å, 1 C at 1.33 Å
N ×2 at 0.5808 0.2517 0.9739; neighbours 1 N at 1.33 Å, 1 C at 1.33 Å
N ×2 at 0.3364 0.6308 0.4275; neighbours 2 N at 1.31–1.33 Å
N ×2 at 0.5362 0.6210 0.0709; neighbours 2 N at 1.31–1.33 Å
N ×2 at 0.7388 0.5492 0.0454; neighbours 2 N at 1.31–1.33 Å, 1 Mn at 2.24 Å
N ×2 at 0.2047 0.5603 0.4518; neighbours 2 N at 1.31 Å, 1 Mn at 2.25 Å
O ×2 at 0.8046 0.0214 0.3919; neighbours 1 C at 1.25 Å
O ×2 at 0.6707 0.0131 0.0988; neighbours 1 C at 1.24 Å
O ×2 at 0.0149 0.0784 0.0705; neighbours 2 H at 0.97 Å, 1 Mn at 2.14 Å
O ×2 at 0.3995 0.0846 0.4305; neighbours 2 H at 0.97 Å, 1 Mn at 2.14 Å
O ×2 at 0.7516 0.0095 0.2555; neighbours 2 H at 0.97 Å
O ×2 at 0.6035 0.6206 0.3025; neighbours 2 H at 0.98 Å
O ×2 at 0.2699 0.6110 0.1936; neighbours 2 H at 0.98 Å
O ×2 at 0.3169 0.1620 0.1345; neighbours 1 C at 1.27 Å, 1 Mn at 2.21 Å
O ×2 at 0.0202 0.1573 0.3613; neighbours 1 C at 1.26 Å, 1 Mn at 2.20 Å
O ×2 at 0.9203 0.6475 0.1577; neighbours 2 H at 0.98 Å, 1 Mn at 2.22 Å
O ×2 at 0.9190 0.6240 0.3496; neighbours 2 H at 0.97–0.99 Å, 1 Mn at 2.15 Å
O ×2 at 0.8170 0.3246 0.1979; neighbours 2 H at 0.97 Å, 1 Mn at 2.12 Å
O ×2 at 0.3466 0.3189 0.2958; neighbours 2 H at 0.97 Å, 1 Mn at 2.13 Å
O ×2 at 0.2911 0.9294 0.2446; neighbours 2 H at 0.97 Å
Volume 228.0 Å³ per formula unit, formation energy -478 kcal/mol

BePb3
Space group P6_3/m (No. 176), 8 atoms in the conventional cell
Cell: a = 7.691 Å, c = 4.019 Å
Be ×2 at 0.3333 0.6667 0.7500; neighbours 6 Pb at 2.85 Å
Pb ×6 at 0.3005 0.3886 0.2500; neighbours 2 Be at 2.85 Å, 8 Pb at 3.34–3.51 Å
Volume 102.9 Å³ per formula unit, formation energy 32 kcal/mol

Rb2FeH12S2O14
Space group P2_1/c (No. 14), 62 atoms in the conventional cell
Cell: a = 6.223 Å, b = 12.335 Å, c = 9.124 Å, β = 105.37 °
Rb ×4 at 0.1541 0.1520 0.3699; neighbours 10 O at 2.84–3.66 Å
Fe ×2 at 0.5000 0.5000 0.5000; neighbours 6 O at 2.06–2.16 Å
H ×4 at 0.1767 0.4050 0.2828; neighbours 1 O at 0.98 Å
H ×4 at 0.4058 0.3729 0.2511; neighbours 1 O at 0.98 Å
H ×4 at 0.5760 0.4008 0.7761; neighbours 1 O at 0.98 Å
H ×4 at 0.5122 0.3106 0.6516; neighbours 1 O at 0.98 Å
H ×4 at 0.1580 0.5615 0.5980; neighbours 1 O at 0.98 Å
H ×4 at 0.1715 0.6446 0.4721; neighbours 1 O at 0.98 Å
S ×4 at 0.7719 0.3637 0.0961; neighbours 4 O at 1.47 Å
O ×4 at 0.9146 0.2692 0.0889; neighbours 1 S at 1.48 Å, 2 Rb at 2.96–2.98 Å
O ×4 at 0.7343 0.4277 0.9558; neighbours 1 S at 1.47 Å, 3 Rb at 3.08–3.62 Å
O ×4 at 0.8894 0.4323 0.2257; neighbours 1 S at 1.48 Å, 1 Rb at 2.84 Å
O ×4 at 0.5572 0.3262 0.1189; neighbours 1 S at 1.48 Å, 1 Rb at 2.92 Å
O ×4 at 0.3311 0.3842 0.3313; neighbours 2 H at 0.98 Å, 1 Fe at 2.16 Å, 1 Rb at 3.12 Å
O ×4 at 0.4805 0.3856 0.6740; neighbours 2 H at 0.98 Å, 1 Fe at 2.15 Å, 1 Rb at 3.08 Å
O ×4 at 0.1983 0.5684 0.5018; neighbours 2 H at 0.98 Å, 1 Fe at 2.06 Å, 1 Rb at 3.66 Å
Volume 337.7 Å³ per formula unit, formation energy -1048 kcal/mol

Li4Ni3Sn2Nb3O16
Space group Cm (No. 8), 56 atoms in the conventional cell
Cell: a = 10.391 Å, b = 5.967 Å, c = 9.670 Å, β = 90.52 °
Li ×2 at 0.8455 0.5000 0.1170; neighbours 4 O at 1.83–2.01 Å
Li ×2 at 0.6032 0.5000 0.0432; neighbours 5 O at 1.82–2.41 Å
Li ×2 at 0.5023 0.5000 0.5026; neighbours 4 O at 1.82–2.01 Å
Li ×2 at 0.6662 0.0000 0.5929; neighbours 4 O at 1.90–2.05 Å
Nb ×4 at 0.9081 0.2592 0.7913; neighbours 6 O at 1.98–2.07 Å, 1 Nb at 2.87 Å
Nb ×2 at 0.8291 0.0000 0.2781; neighbours 6 O at 1.91–2.04 Å
Ni ×2 at 0.6646 0.5000 0.7803; neighbours 6 O at 2.01–2.10 Å
Ni ×4 at 0.5831 0.7571 0.2884; neighbours 6 O at 2.03–2.15 Å
Sn ×2 at 0.8220 0.5000 0.4982; neighbours 6 O at 1.96–2.24 Å
Sn ×2 at 0.6545 0.0000 0.0155; neighbours 6 O at 1.99–2.09 Å
O ×4 at 0.9089 0.2434 0.3990; neighbours 1 Li at 2.01 Å, 1 Sn at 2.02 Å, 1 Nb at 2.04 Å, 1 Ni at 2.11 Å
O ×2 at 0.9792 0.5000 0.6578; neighbours 1 Li at 2.05 Å, 2 Nb at 2.07 Å, 1 Sn at 2.24 Å
O ×2 at 0.8261 0.5000 0.9100; neighbours 1 Li at 2.01 Å, 2 Nb at 2.03 Å, 1 Ni at 2.09 Å
O ×2 at 0.9899 0.0000 0.6898; neighbours 1 Li at 1.82 Å, 1 Ni at 2.01 Å, 2 Nb at 2.02 Å
O ×2 at 0.9916 0.0000 0.1865; neighbours 1 Li at 1.82 Å, 1 Nb at 1.91 Å, 2 Ni at 2.05 Å
O ×4 at 0.7630 0.2760 0.6583; neighbours 1 Nb at 1.98 Å, 1 Li at 2.03 Å, 1 Ni at 2.06 Å, 1 Sn at 2.14 Å
O ×2 at 0.8159 0.0000 0.8881; neighbours 2 Nb at 2.05 Å, 1 Sn at 2.09 Å
O ×2 at 0.6542 0.5000 0.4045; neighbours 1 Li at 1.85 Å, 1 Sn at 1.96 Å, 2 Ni at 2.04 Å
O ×4 at 0.7435 0.7734 0.1501; neighbours 2 Li at 1.97–2.41 Å, 1 Nb at 2.03 Å, 1 Sn at 2.09 Å, 1 Ni at 2.15 Å
O ×2 at 0.6798 0.0000 0.3971; neighbours 1 Li at 1.90 Å, 1 Nb at 1.94 Å, 2 Ni at 2.05 Å
O ×4 at 0.5724 0.7466 0.8990; neighbours 1 Nb at 1.99 Å, 1 Li at 2.05 Å, 1 Sn at 2.06 Å, 1 Ni at 2.10 Å
O ×2 at 0.5178 0.0000 0.1586; neighbours 1 Li at 1.83 Å, 1 Sn at 1.99 Å, 2 Ni at 2.03 Å
Volume 299.8 Å³ per formula unit, formation energy -1407 kcal/mol

Cs3NO4
Space group Pnma (No. 62), 32 atoms in the conventional cell
Cell: a = 11.795 Å, b = 8.791 Å, c = 6.126 Å
Cs ×4 at 0.9233 0.7500 0.3652; neighbours 7 O at 2.90–3.65 Å
Cs ×8 at 0.8543 0.5077 0.8324; neighbours 8 O at 2.97–3.41 Å
N ×4 at 0.8879 0.2500 0.2244; neighbours 4 O at 1.39 Å
O ×4 at 0.9750 0.2500 0.0716; neighbours 1 N at 1.39 Å, 6 Cs at 2.93–3.65 Å
O ×8 at 0.8963 0.1200 0.3524; neighbours 1 N at 1.39 Å, 6 Cs at 2.97–3.41 Å
O ×4 at 0.7847 0.2500 0.1161; neighbours 1 N at 1.39 Å, 5 Cs at 2.90–3.00 Å
Volume 158.8 Å³ per formula unit, formation energy -213 kcal/mol

Cs2ErSi6O14F
Space group Cmce (No. 64), 384 atoms in the conventional cell
Cell: a = 17.174 Å, b = 24.496 Å, c = 14.421 Å
Cs ×8 at 0.5000 0.9083 0.0208; neighbours 10 O at 3.06–3.81 Å, 1 F at 3.19 Å
Cs ×8 at 0.5000 0.3854 0.0010; neighbours 14 O at 3.09–4.06 Å, 1 F at 3.73 Å
Cs ×16 at 0.2510 0.3533 0.0110; neighbours 12 O at 3.08–4.03 Å, 1 F at 3.45 Å
Er ×16 at 0.3753 0.3749 0.2517; neighbours 4 O at 2.19–2.23 Å, 2 F at 2.21 Å
Si ×16 at 0.3591 0.5125 0.8983; neighbours 4 O at 1.57–1.63 Å
Si ×16 at 0.3401 0.3203 0.7509; neighbours 4 O at 1.59–1.61 Å
Si ×16 at 0.3207 0.5024 0.6060; neighbours 4 O at 1.57–1.64 Å
Si ×16 at 0.4106 0.2517 0.1043; neighbours 4 O at 1.57–1.64 Å
Si ×16 at 0.4102 0.2380 0.8948; neighbours 4 O at 1.58–1.64 Å
Si ×16 at 0.4124 0.4333 0.7422; neighbours 4 O at 1.59–1.62 Å
O ×16 at 0.4093 0.4747 0.8274; neighbours 2 Si at 1.59–1.63 Å, 1 Cs at 3.67 Å
O ×16 at 0.3442 0.5578 0.6530; neighbours 1 Si at 1.57 Å, 1 Er at 2.21 Å, 2 Cs at 3.39–3.41 Å
O ×8 at 0.5000 0.2592 0.8832; neighbours 2 Si at 1.64 Å, 1 Cs at 3.53 Å
O ×16 at 0.3905 0.3732 0.7805; neighbours 2 Si at 1.61 Å, 1 Cs at 3.71 Å
O ×16 at 0.3981 0.3073 0.1558; neighbours 1 Si at 1.57 Å, 1 Er at 2.19 Å, 2 Cs at 3.42–3.47 Å
O ×16 at 0.3796 0.2567 0.9975; neighbours 2 Si at 1.63 Å, 3 Cs at 3.24–3.77 Å
O ×8 at 0.3971 0.5000 0.0000; neighbours 2 Si at 1.63 Å, 2 Cs at 3.32 Å
O ×16 at 0.3547 0.2746 0.8275; neighbours 2 Si at 1.59–1.63 Å, 1 Cs at 3.73 Å
O ×16 at 0.3976 0.1750 0.8785; neighbours 1 Si at 1.58 Å, 1 Er at 2.23 Å, 2 Cs at 3.06–3.09 Å
O ×8 at 0.3547 0.5000 0.5000; neighbours 2 Si at 1.64 Å, 4 Cs at 3.37–4.03 Å
O ×16 at 0.3618 0.2999 0.6480; neighbours 2 Si at 1.61–1.64 Å, 1 Cs at 3.27 Å
O ×8 at 0.2500 0.3386 0.7500; neighbours 2 Si at 1.61 Å, 2 Cs at 3.78 Å
O ×16 at 0.3572 0.4481 0.6563; neighbours 2 Si at 1.60–1.64 Å, 2 Cs at 3.67–3.83 Å
O ×16 at 0.2713 0.4880 0.8988; neighbours 2 Si at 1.62 Å, 1 Cs at 3.69 Å
O ×8 at 0.5000 0.2301 0.0990; neighbours 2 Si at 1.62 Å, 2 Cs at 3.81–4.06 Å
O ×8 at 0.5000 0.4314 0.7017; neighbours 2 Si at 1.62 Å, 1 Cs at 3.26 Å
O ×16 at 0.3639 0.5753 0.8758; neighbours 1 Si at 1.57 Å, 1 Er at 2.21 Å, 2 Cs at 3.08 Å
F ×8 at 0.2500 0.3537 0.2500; neighbours 2 Er at 2.21 Å, 2 Cs at 3.45 Å
F ×8 at 0.5000 0.3971 0.2591; neighbours 2 Er at 2.21 Å, 2 Cs at 3.19–3.73 Å
Volume 379.2 Å³ per formula unit, formation energy -1796 kcal/mol

---

## Relaxed crystal structure (±5 kJ/mol per atom)

MgLaPd
Space group P-62m (No. 189), 9 atoms in the conventional cell
Cell: a = 7.707 Å, c = 4.131 Å
La ×3 at 0.4165 0.4165 0.5000; neighbours 5 Pd at 3.10–3.21 Å, 6 Mg at 3.39–3.47 Å, 6 La at 4.01–4.13 Å
Mg ×3 at 0.7654 0.7654 0.0000; neighbours 4 Pd at 2.75–3.02 Å, 2 Mg at 3.13 Å, 6 La at 3.39–3.47 Å
Pd ×2 at 0.6667 0.3333 0.0000; neighbours 3 Mg at 3.02 Å, 6 La at 3.10 Å
Pd ×1 at 0.0000 0.0000 0.5000; neighbours 6 Mg at 2.75 Å, 3 La at 3.21 Å
Volume 70.8 Å³ per formula unit, formation energy −185 kJ/mol
Same arrangement of atoms: MgTbPd, CeNiIn, MgSmPt, MgCeCu